Crystal structure (computed, machine-learned potential, ±0.7 kcal/mol per atom)

MgRh2V2O8
Space group Cm (No. 8), 26 atoms in the conventional cell
Cell: a = 9.759 Å, b = 6.399 Å, c = 5.744 Å, β = 124.15 °
Mg ×2 at 0.2963 0.5000 0.5758
V ×2 at 0.0011 0.5000 0.7812
V ×2 at 0.5864 0.5000 0.1000
Rh ×2 at 0.9714 0.5000 0.2045
Rh ×2 at 0.5432 0.5000 0.5220
O ×4 at 0.0026 0.8169 0.7783
O ×4 at 0.9968 0.8088 0.2134
O ×2 at 0.7978 0.5000 0.3045
O ×2 at 0.8181 0.5000 0.7823
O ×2 at 0.1211 0.5000 0.6255
O ×2 at 0.1636 0.5000 0.1686
Volume 148.4 Å³ per formula unit, formation energy -522 kcal/mol

---

Crystal structures (±0.03 eV per atom)

MgRhVO4
Space group Amm2 (No. 38), 14 atoms in the conventional cell
Cell: a = 2.967 Å, b = 6.358 Å, c = 8.225 Å
Mg ×2 at 0.0000 0.5000 0.7045; neighbours 4 O at 1.90–1.99 Å
V ×2 at 0.5000 0.5000 0.4122; neighbours 5 O at 1.83–2.04 Å
Rh ×2 at 0.0000 0.5000 0.0242; neighbours 6 O at 2.01–2.07 Å
O ×2 at 0.5000 0.5000 0.8490; neighbours 2 Mg at 1.90 Å, 2 Rh at 2.07 Å
O ×4 at 0.0000 0.1828 0.0075; neighbours 1 Mg at 1.99 Å, 1 Rh at 2.02 Å, 2 V at 2.04 Å
O ×2 at 0.5000 0.5000 0.1897; neighbours 1 V at 1.83 Å, 2 Rh at 2.01 Å
Volume 77.6 Å³ per formula unit, formation energy -12.78 eV per formula unit

SrMgRu2O6
Space group C2/m (No. 12), 20 atoms in the conventional cell
Cell: a = 5.124 Å, b = 8.751 Å, c = 5.966 Å, β = 90.67 °
Sr ×2 at 0.5000 0.5000 0.0000; neighbours 6 O at 2.55 Å
Mg ×2 at 0.0000 0.0000 0.5000; neighbours 6 O at 2.02–2.04 Å
Ru ×4 at 0.5000 0.1636 0.5000; neighbours 6 O at 2.00–2.02 Å
O ×8 at 0.3321 0.3315 0.6805; neighbours 2 Ru at 2.00–2.02 Å, 1 Mg at 2.02 Å, 1 Sr at 2.55 Å
O ×4 at 0.3355 0.0000 0.6871; neighbours 2 Ru at 2.01 Å, 1 Mg at 2.04 Å, 1 Sr at 2.55 Å
Volume 133.7 Å³ per formula unit, formation energy -18.00 eV per formula unit

SrMgRu2O6
Space group P312 (No. 149), 10 atoms in the conventional cell
Cell: a = 5.287 Å, c = 5.091 Å
Sr ×1 at 0.3333 0.6667 0.0000; neighbours 6 O at 2.47 Å
Mg ×1 at 0.6667 0.3333 0.0000; neighbours 6 O at 2.13 Å
Ru ×1 at 0.0000 0.0000 0.5000; neighbours 6 O at 2.03 Å
Ru ×1 at 0.6667 0.3333 0.5000; neighbours 6 O at 1.98 Å
O ×6 at 0.9430 0.2834 0.7267; neighbours 2 Ru at 1.98–2.03 Å, 1 Mg at 2.13 Å, 1 Sr at 2.47 Å
Volume 123.2 Å³ per formula unit, formation energy -17.00 eV per formula unit

Sr2MgRu3O10
Space group P1 (No. 1), 16 atoms in the conventional cell
Cell: a = 5.564 Å, b = 6.028 Å, c = 6.614 Å, α = 71.96 °, β = 86.11 °, γ = 69.26 °
Sr ×1 at 0.3959 0.3192 0.9164; neighbours 10 O at 2.37–3.36 Å
Sr ×1 at 0.6467 0.6508 0.1252; neighbours 10 O at 2.42–3.34 Å
Mg ×1 at 0.9117 0.4561 0.6308; neighbours 5 O at 1.93–2.18 Å
Ru ×1 at 0.7704 0.0005 0.5059; neighbours 6 O at 1.91–2.02 Å, 1 Ru at 2.55 Å
Ru ×1 at 0.2310 0.9977 0.4896; neighbours 6 O at 1.96–2.01 Å, 1 Ru at 2.55 Å
Ru ×1 at 0.0107 0.9893 0.0030; neighbours 6 O at 1.83–2.01 Å
O ×1 at 0.0965 0.7156 0.5830; neighbours 2 Ru at 1.97–2.01 Å, 1 Mg at 2.10 Å, 1 Sr at 2.79 Å
O ×1 at 0.8968 0.2863 0.4192; neighbours 1 Mg at 1.99 Å, 2 Ru at 2.00 Å, 1 Sr at 2.47 Å
O ×1 at 0.5835 0.7563 0.5620; neighbours 2 Ru at 1.97–2.02 Å, 1 Mg at 2.02 Å, 2 Sr at 3.12–3.36 Å
O ×1 at 0.4256 0.2236 0.4266; neighbours 2 Ru at 1.91–1.96 Å, 2 Sr at 3.25–3.29 Å
O ×1 at 0.8316 0.3596 0.9260; neighbours 1 Mg at 1.93 Å, 1 Ru at 2.01 Å, 3 Sr at 2.42–3.06 Å
O ×1 at 0.2552 0.0028 0.1913; neighbours 2 Ru at 1.94–1.96 Å, 2 Sr at 2.51–2.57 Å
O ×1 at 0.2037 0.0888 0.7576; neighbours 2 Ru at 1.94–1.99 Å, 1 Mg at 2.18 Å, 2 Sr at 2.51–3.34 Å
O ×1 at 0.7525 0.9876 0.8110; neighbours 2 Ru at 1.99 Å, 2 Sr at 2.51–2.62 Å
O ×1 at 0.7771 0.9671 0.2198; neighbours 2 Ru at 1.87–1.96 Å, 2 Sr at 2.52–2.79 Å
O ×1 at 0.1929 0.6570 0.0527; neighbours 1 Ru at 1.83 Å, 3 Sr at 2.37–3.06 Å
Volume 197.1 Å³ per formula unit, formation energy -28.18 eV per formula unit